Crystal structure (calculated, from a machine-learned potential, ±0.03 eV per atom)

MgTb2Se4
Space group Pnma (No. 62), 28 atoms in the conventional cell
Cell: a = 14.021 Å, b = 8.185 Å, c = 6.800 Å
Tb ×4 at 0.5000 0.5000 0.0000; neighbours 6 Se at 2.83–2.88 Å
Tb ×4 at 0.7329 0.2500 0.4926; neighbours 6 Se at 2.84–2.91 Å
Mg ×4 at 0.5955 0.7500 0.4138; neighbours 4 Se at 2.50–2.58 Å
Se ×8 at 0.6713 0.5068 0.2331; neighbours 1 Mg at 2.57 Å, 3 Tb at 2.88–2.91 Å
Se ×4 at 0.5717 0.2500 0.7459; neighbours 1 Mg at 2.58 Å, 3 Tb at 2.84–2.86 Å
Se ×4 at 0.5899 0.7500 0.7815; neighbours 1 Mg at 2.50 Å, 3 Tb at 2.83–2.87 Å
Volume 195.1 Å³ per formula unit, formation energy -13.54 eV per formula unit


Crystal structures (±0.7 kcal/mol per atom)

MgTb2Se4
Space group Fd-3m (No. 227), 56 atoms in the conventional cell, origin choice 2
Cell: a = 11.595 Å
Tb ×16 at 0.7500 0.0000 0.2500
Mg ×8 at 0.8750 0.3750 0.3750
Se ×32 at 0.7538 0.7538 0.2538
Volume 194.9 Å³ per formula unit, formation energy -315 kcal/mol
Same arrangement of atoms: MgSm2Se4, ZnAl2O4, ZnIn2Se4, ZnIr2O4

---

MgTb2Se4
Space group Pnma (No. 62), 28 atoms in the conventional cell
Cell: a = 13.122 Å, b = 3.991 Å, c = 13.890 Å
Tb ×4 at 0.6167 0.7500 0.0751
Tb ×4 at 0.6400 0.7500 0.7025
Mg ×4 at 0.6116 0.2500 0.4533
Se ×4 at 0.5078 0.2500 0.6170
Se ×4 at 0.5294 0.7500 0.8820
Se ×4 at 0.7232 0.7500 0.2509
Se ×4 at 0.7611 0.2500 0.0128
Volume 181.9 Å³ per formula unit, formation energy -306 kcal/mol